# Relaxed crystal structures (computed, from a machine-learned potential, ±0.03 eV/atom)

### LiMnAsO4
Space group Pnma (No. 62), 28 atoms in the conventional cell
Cell: a = 10.685 Å, b = 6.131 Å, c = 4.890 Å
Li ×4 at 0.5000 0.5000 0.5000
Mn ×4 at 0.2232 0.7500 0.4849
As ×4 at 0.9095 0.7500 0.5750
O ×4 at 0.4068 0.7500 0.2661
O ×4 at 0.4466 0.2500 0.2160
O ×8 at 0.8355 0.9642 0.7244
Volume 80.1 Å³ per formula unit, formation energy -2.016 eV/atom

### LiMnAsO5
Space group P-1 (No. 2), 16 atoms in the conventional cell
Cell: a = 5.124 Å, b = 5.336 Å, c = 6.829 Å, α = 105.00 °, β = 102.69 °, γ = 107.16 °
Li ×2 at 0.6602 0.7763 0.7057
Mn ×1 at 0.0000 0.5000 0.0000
Mn ×1 at 0.0000 0.5000 0.5000
As ×2 at 0.3092 0.1751 0.7590
O ×2 at 0.3880 0.7017 0.0312
O ×2 at 0.7000 0.1363 0.3874
O ×2 at 0.7030 0.6373 0.4072
O ×2 at 0.9712 0.8504 0.1466
O ×2 at 0.9017 0.5570 0.7458
Volume 81.6 Å³ per formula unit, formation energy -1.805 eV/atom

### LiMoAsO6
Space group P2_1 (No. 4), 36 atoms in the conventional cell
Cell: a = 5.074 Å, b = 8.491 Å, c = 10.218 Å, β = 94.18 °
Li ×2 at 0.6805 0.9117 0.0978
Li ×2 at 0.0493 0.7335 0.3995
Mo ×2 at 0.8858 0.5788 0.6665
Mo ×2 at 0.3227 0.5698 0.1581
As ×2 at 0.8438 0.3039 0.1073
As ×2 at 0.6141 0.9206 0.5345
O ×2 at 0.0673 0.4286 0.7407
O ×2 at 0.9633 0.1096 0.7701
O ×2 at 0.3832 0.9405 0.9319
O ×2 at 0.8637 0.8651 0.9369
O ×2 at 0.6832 0.4165 0.5519
O ×2 at 0.8145 0.0632 0.4901
O ×2 at 0.7546 0.7425 0.5161
O ×2 at 0.4616 0.4452 0.3091
O ×2 at 0.7686 0.1313 0.0314
O ×2 at 0.4924 0.7420 0.1815
O ×2 at 0.6413 0.6063 0.7668
O ×2 at 0.8890 0.2543 0.2687
Volume 109.8 Å³ per formula unit, formation energy -1.883 eV/atom